## Crystal structure (computed, machine-learned potential, ±0.03 eV per atom)

### Tl2Pb2O7
Space group Fd-3m (No. 227), 88 atoms in the conventional cell, origin choice 2
Cell: a = 10.584 Å
Tl ×16 at 0.2500 0.7500 0.0000
Pb ×16 at 0.0000 0.5000 0.5000
O ×48 at 0.3466 0.6250 0.6250
O ×8 at 0.1250 0.1250 0.6250
Volume 148.2 Å³ per formula unit, formation energy -8.93 eV per formula unit
Same arrangement of atoms: Bi2Ru2O7, Ce2Nd2O7, Tl2Pt2O7, Sm2Ru2O7


## Crystal structure (±0.7 kcal/mol per atom)

Tl2Pb3O9
Space group I-4m2 (No. 119), 28 atoms in the conventional cell
Cell: a = 3.718 Å, c = 27.453 Å
Tl ×4 at 0.0000 0.0000 0.2005
Pb ×4 at 0.0000 0.0000 0.3976
Pb ×2 at 0.0000 0.0000 0.0000
O ×2 at 0.5000 0.0000 0.2500
O ×4 at 0.5000 0.0000 0.3613
O ×4 at 0.0000 0.5000 0.3312
O ×4 at 0.5000 0.0000 0.4632
O ×4 at 0.0000 0.5000 0.4343
Volume 189.7 Å³ per formula unit, formation energy −268 kcal/mol